## Lowest-energy products of mixtures of solids, 0 K (computed, from a machine-learned potential)

TaCl5 + CuCl2: no products of lower energy found
SrCl2 + CoCl2: no products of lower energy found
EuBr3 + SnBr4: no products of lower energy found
As2Se3 + 3 Be → 2 As + 3 BeSe   -5.61 ± 0.3 eV
SrO + Tl2O: no products of lower energy found
RuF3 + Al → Ru + AlF3   -9.11 ± 0.1 eV

* * *

CaCl2 + ScCl3: no products of lower energy found
Na2O + K: no products of lower energy found
4 NiTe + 4 PtTe → NiPt + Ni3Te2 + 3 PtTe2   -0.43 ± 0.5 eV
YbF3 + Co: no products of lower energy found
3 CdS + 2 Tm → 3 Cd + Tm2S3   -7.02 ± 0.3 eV
GeI2 + BeI2: no products of lower energy found
2 TmBr3 + Pm → PmBr2 + 2 TmBr2   -2.36 ± 0.18 eV
UCl6 + YCl3: no products of lower energy found
MnS + ZrS2: no products of lower energy found
3 NiTe + 2 Nd → 3 Ni + Nd2Te3   -6.91 ± 0.3 eV

* * *

CuTe + Li2Te: no products of lower energy found
TiO2 + Sb2O3: no products of lower energy found

* * *

MoCl4 + CCl4 ⟶ CCl3 + MoCl5
Formation energies (eV): MoCl4 -4.80; CCl4 -1.47; CCl3 -1.15; MoCl5 -5.28.
ΔE = 1×(-1.15) + 1×(-5.28) − 1×(-4.80) − 1×(-1.47) = -0.16 ± 0.07 eV

5 TlF + Ta ⟶ 5 Tl + TaF5
Formation energies (eV): TlF -3.378; Ta 0.000; Tl 0.000; TaF5 -19.937.
ΔE = 5×(0.000) + 1×(-19.937) − 5×(-3.378) − 1×(0.000) ≈ -3.05 ± 0.2 eV

4 GaN + 5 Eu ⟶ EuGa4 + 4 EuN
Formation energies (eV): GaN -1.37; Eu 0.00; EuGa4 -2.56; EuN -2.46.
ΔE = 1×(-2.56) + 4×(-2.46) − 4×(-1.37) − 5×(0.00) = -6.92 ± 1.1 eV

MoSe2 + Y2Se3: no products of lower energy found

LaF3 + 3 Na ⟶ La + 3 NaF
Formation energies (eV): LaF3 -17.87; Na 0.00; La 0.00; NaF -5.97.
ΔE = 1×(0.00) + 3×(-5.97) − 1×(-17.87) − 3×(0.00) = -0.04 ± 0.14 eV

6 TaCl5 + 5 U ⟶ 3 Ta2Cl5 + 5 UCl3
Formation energies (eV): TaCl5 -9.047; U 0.000; Ta2Cl5 -10.429; UCl3 -9.163.
ΔE = 3×(-10.429) + 5×(-9.163) − 6×(-9.047) − 5×(0.000) ≈ -22.82 ± 0.8 eV

SrF2 + CeF3: no products of lower energy found

MgS + PtS: no products of lower energy found

* * *

RhCl3 + CuCl2: no products of lower energy found
AcCl3 + YCl3: no products of lower energy found
NbCl5 + CaCl2: no products of lower energy found
NbCl5 + KCl = KNbCl6   -23 ± 6 kJ/mol
2 MoO3 + 2 Tl = MoO2 + Tl2MoO4   -120 ± 19 kJ/mol
YBr3 + AuBr3: no products of lower energy found

* * *

Nd2Se3 + CaSe: no products of lower energy found

YBr3 + AlBr3: no products of lower energy found

3 Tc2O7 + 14 Ac ⟶ 6 Tc + 7 Ac2O3
Formation energies (eV): Tc2O7 -10.980; Ac 0.000; Tc 0.000; Ac2O3 -18.297.
ΔE = 6×(0.000) + 7×(-18.297) − 3×(-10.980) − 14×(0.000) ≈ -95.14 ± 0.8 eV

BaCl2 + Eu: no products of lower energy found